Crystal structure (computed, ±0.7 kcal/mol per atom)

### Li3Fe4P8O28
Space group P1 (No. 1), 86 atoms in the conventional cell
Cell: a = 9.534 Å, b = 9.730 Å, c = 10.877 Å, α = 89.97 °, β = 78.19 °, γ = 89.86 °
Li: neighbours 4 to 5 O at 1.73–2.18 Å
Fe: neighbours 5 to 6 O at 1.89–2.25 Å
P: neighbours 4 O at 1.46–1.62 Å
O: neighbours 1 to 2 P at 1.46–1.62 Å, 0 to 2 Li at 1.73–2.18 Å, 0 to 2 Fe at 1.89–2.25 Å
Volume 493.8 Å³ per formula unit, formation energy -2236 kcal/mol